# Lowest-energy products of mixtures of solids, 0 K (computed, from a machine-learned potential)

5 RbF + 10 BiF3 ⟶ Rb2BiF5 + 3 RbBi3F10   -205 ± 30 kJ/mol
LaI3 + PtI4: no products of lower energy found
Tl2O3 + 2 Cr ⟶ 2 Tl + Cr2O3   -725 ± 13 kJ/mol
EuI2 + RhI3: no products of lower energy found

---

La2S3 + Ru: no products of lower energy found
SmN + ScN: no products of lower energy found
TbCl3 + Hg: no products of lower energy found
UO3 + Ta2O5: no products of lower energy found
ScBr3 + PaBr5: no products of lower energy found
Pr2Se3 + Ir: no products of lower energy found
InI3 + Pt: no products of lower energy found
GaN + CrN: no products of lower energy found
3 Pr2O3 + 3 PbO2 = Pb3O4 + Pr6O11   -43 ± 9 kcal/mol
LiBr + PaBr5: no products of lower energy found

---

MnCl2 + SrCl2: no products of lower energy found

BaSe + Ag2Se: no products of lower energy found

2 Ga2Te3 + 7 Pd → 4 PdGa + 3 PdTe2
Formation energies (kcal/mol): Ga2Te3 -47.1; Pd 0.0; PdGa -35.5; PdTe2 -25.4.
ΔE = 4×(-35.5) + 3×(-25.4) − 2×(-47.1) − 7×(0.0) ≈ -124 ± 15 kcal/mol